Crystal structures (computed, machine-learned potential, ±0.05 eV/atom)

Li5MnO4
Space group Pbca (No. 61), 80 atoms in the conventional cell
Cell: a = 5.292 Å, b = 15.069 Å, c = 9.626 Å
Li ×8 at 0.9217 0.5693 0.9532; neighbours 4 O at 1.86–2.04 Å
Li ×8 at 0.3957 0.2460 0.8696; neighbours 4 O at 1.94–2.11 Å
Li ×8 at 0.2820 0.0035 0.7946; neighbours 3 O at 1.90–1.96 Å
Li ×8 at 0.8933 0.1709 0.8345; neighbours 4 O at 1.92–2.16 Å
Li ×8 at 0.4346 0.8449 0.8270; neighbours 4 O at 1.86–1.98 Å
Mn ×8 at 0.8429 0.8788 0.9458; neighbours 4 O at 1.84–1.92 Å
O ×8 at 0.1791 0.8542 0.9736; neighbours 1 Mn at 1.84 Å, 4 Li at 1.86–1.96 Å
O ×8 at 0.7705 0.7874 0.8189; neighbours 5 Li at 1.86–2.11 Å, 1 Mn at 1.88 Å
O ×8 at 0.6046 0.9580 0.8654; neighbours 5 Li at 1.88–2.04 Å, 1 Mn at 1.90 Å
O ×8 at 0.2356 0.6214 0.8636; neighbours 5 Li at 1.90–2.16 Å, 1 Mn at 1.92 Å
Volume 96.0 Å³ per formula unit, formation energy -2.017 eV/atom

Mg16CuAl12
Space group R3m (No. 160), 87 atoms in the conventional cell
Cell: a = 14.622 Å, c = 9.157 Å
Mg ×9 at 0.1992 0.3984 0.1181; neighbours 5 Al at 2.96–3.10 Å, 7 Mg at 2.99–3.10 Å
Mg ×9 at 0.4274 0.8548 0.1545; neighbours 5 Al at 2.91–3.07 Å, 1 Cu at 3.02 Å, 6 Mg at 3.04–3.31 Å
Mg ×3 at 0.3333 0.6667 0.6644; neighbours 1 Cu at 2.63 Å, 12 Al at 3.10–3.26 Å, 3 Mg at 3.11 Å
Mg ×9 at 0.1161 0.2322 0.8860; neighbours 4 Mg at 2.99–3.11 Å, 6 Al at 3.03–3.13 Å
Mg ×18 at 0.3741 0.0261 0.0306; neighbours 5 Al at 2.86–3.09 Å, 7 Mg at 3.02–3.31 Å
Al ×9 at 0.5396 0.0792 0.2745; neighbours 3 Al at 2.68–2.76 Å, 8 Mg at 2.92–3.26 Å
Al ×9 at 0.2703 0.5405 0.3745; neighbours 3 Al at 2.68–2.77 Å, 8 Mg at 2.91–3.10 Å
Al ×18 at 0.3337 0.8493 0.8519; neighbours 3 Al at 2.66–2.76 Å, 1 Cu at 2.82 Å, 7 Mg at 2.86–3.17 Å
Cu ×3 at 0.3333 0.6667 0.9513; neighbours 4 Mg at 2.63–3.02 Å, 6 Al at 2.82 Å
Volume 565.2 Å³ per formula unit, formation energy -0.019 eV/atom
Same arrangement of atoms: Mg16Al12Ge, Mg16AgAl12